## Crystal structures (calculated, ±3 kJ/mol per atom)

### Hg4SbO6
Space group Fmmm (No. 69), 44 atoms in the conventional cell
Cell: a = 6.637 Å, b = 6.657 Å, c = 15.606 Å
Hg ×8 at 0.0000 0.5000 0.3913; neighbours 4 O at 2.05–2.22 Å, 1 Hg at 2.66 Å
Hg ×8 at 0.0000 0.5000 0.2211; neighbours 2 O at 2.19 Å, 1 Hg at 2.66 Å
Sb ×4 at 0.5000 0.5000 0.5000; neighbours 6 O at 1.90–2.09 Å
O ×8 at 0.0000 0.7852 0.0000; neighbours 1 Sb at 1.90 Å, 2 Hg at 2.22 Å
O ×16 at 0.6906 0.5000 0.3937; neighbours 2 Hg at 2.05–2.19 Å, 1 Sb at 2.09 Å
Volume 172.4 Å³ per formula unit, formation energy -487 kJ/mol

### Hg3Se4O5
Space group P-1 (No. 2), 24 atoms in the conventional cell
Cell: a = 7.425 Å, b = 7.741 Å, c = 9.024 Å, α = 94.90 °, β = 108.97 °, γ = 107.96 °
Hg ×2 at 0.0041 0.4789 0.7158; neighbours 3 O at 2.50–2.71 Å, 2 Se at 2.52 Å
Hg ×2 at 0.2857 0.8108 0.0889; neighbours 2 Se at 2.51 Å, 2 O at 2.52–2.68 Å
Hg ×2 at 0.0159 0.9928 0.7673; neighbours 2 Se at 2.50 Å, 3 O at 2.59–2.78 Å
Se ×2 at 0.2349 0.8527 0.3499; neighbours 3 Hg at 2.51 Å
Se ×2 at 0.6482 0.6370 0.9104; neighbours 3 O at 1.66–1.84 Å
Se ×2 at 0.2472 0.8102 0.8024; neighbours 3 Hg at 2.50 Å
Se ×2 at 0.6229 0.6681 0.3928; neighbours 3 O at 1.65–1.83 Å
O ×2 at 0.4208 0.4402 0.3060; neighbours 2 Se at 1.83 Å
O ×2 at 0.1720 0.3882 0.5386; neighbours 1 Se at 1.65 Å, 2 Hg at 2.50–2.71 Å
O ×2 at 0.7937 0.8561 0.9292; neighbours 1 Se at 1.67 Å, 2 Hg at 2.59 Å
O ×2 at 0.1817 0.4629 0.0215; neighbours 1 Se at 1.66 Å, 2 Hg at 2.52–2.68 Å
O ×2 at 0.6279 0.7400 0.2238; neighbours 1 Se at 1.67 Å, 2 Hg at 2.68–2.78 Å
Volume 228.3 Å³ per formula unit, formation energy -751 kJ/mol

### Hg2SeO5
Space group P2_1/c (No. 14), 64 atoms in the conventional cell
Cell: a = 9.595 Å, b = 7.072 Å, c = 14.753 Å, β = 109.83 °
Hg ×4 at 0.8351 0.8729 0.1442; neighbours 4 O at 2.03–2.76 Å
Hg ×4 at 0.1416 0.6270 0.1208; neighbours 5 O at 2.10–2.57 Å
Hg ×4 at 0.1637 0.8716 0.3529; neighbours 6 O at 2.04–2.76 Å
Hg ×4 at 0.4923 0.6307 0.3741; neighbours 6 O at 2.16–2.63 Å
Se ×4 at 0.8412 0.6450 0.3822; neighbours 4 O at 1.63–1.67 Å
Se ×4 at 0.4609 0.6483 0.1103; neighbours 4 O at 1.63–1.68 Å
O ×4 at 0.7636 0.8078 0.3022; neighbours 1 Se at 1.64 Å, 2 Hg at 2.55–2.68 Å
O ×4 at 0.9425 0.6227 0.1505; neighbours 3 Hg at 2.03–2.10 Å
O ×4 at 0.9978 0.7246 0.4567; neighbours 1 Se at 1.63 Å, 2 Hg at 2.57–2.76 Å
O ×4 at 0.1280 0.9535 0.1705; neighbours 1 Se at 1.64 Å, 3 Hg at 2.44–2.76 Å
O ×4 at 0.2903 0.5828 0.0409; neighbours 1 Se at 1.68 Å, 2 Hg at 2.16–2.64 Å
O ×4 at 0.7458 0.1209 0.1678; neighbours 3 Hg at 2.03–2.16 Å
O ×4 at 0.2719 0.0922 0.0569; neighbours 1 Se at 1.67 Å, 1 Hg at 2.16 Å
O ×4 at 0.4750 0.1876 0.9437; neighbours 1 Se at 1.64 Å, 2 Hg at 2.50–2.63 Å
O ×4 at 0.4381 0.7651 0.7069; neighbours 1 Se at 1.63 Å, 1 Hg at 2.45 Å
O ×4 at 0.4308 0.5350 0.8718; neighbours 1 Se at 1.63 Å, 2 Hg at 2.43–2.57 Å
Volume 117.7 Å³ per formula unit, formation energy -522 kJ/mol

### Hg2SeO3
Space group Cmc2_1 (No. 36), 48 atoms in the conventional cell
Cell: a = 11.161 Å, b = 16.159 Å, c = 4.958 Å
Hg ×8 at 0.8864 0.2567 0.5427; neighbours 3 O at 2.20–2.62 Å, 1 Hg at 2.54 Å
Hg ×8 at 0.3863 0.9161 0.0245; neighbours 3 O at 2.23–2.58 Å, 1 Hg at 2.54 Å
Se ×8 at 0.8247 0.8946 0.5863; neighbours 3 O at 1.67–1.72 Å
O ×8 at 0.1964 0.7918 0.5088; neighbours 1 Se at 1.72 Å, 2 Hg at 2.20–2.61 Å
O ×8 at 0.8053 0.8916 0.9286; neighbours 1 Se at 1.71 Å, 2 Hg at 2.23–2.62 Å
O ×8 at 0.3071 0.0657 0.9907; neighbours 1 Se at 1.67 Å, 2 Hg at 2.49–2.58 Å
Volume 111.8 Å³ per formula unit, formation energy -397 kJ/mol

### HgSeO4
Space group Pmn2_1 (No. 31), 12 atoms in the conventional cell
Cell: a = 6.701 Å, b = 4.871 Å, c = 4.963 Å
Hg ×2 at 0.5000 0.1452 0.5007; neighbours 6 O at 2.24–2.66 Å
Se ×2 at 0.5000 0.6566 0.9798; neighbours 4 O at 1.63–1.65 Å
O ×2 at 0.5000 0.6983 0.3064; neighbours 1 Se at 1.63 Å, 1 Hg at 2.38 Å
O ×2 at 0.5000 0.3262 0.9220; neighbours 1 Se at 1.64 Å, 1 Hg at 2.27 Å
O ×4 at 0.6922 0.8052 0.8315; neighbours 1 Se at 1.65 Å, 2 Hg at 2.24–2.66 Å
Volume 81.0 Å³ per formula unit, formation energy -411 kJ/mol

### Hg12Se6O25
Space group R-3 (No. 148), 129 atoms in the conventional cell
Cell: a = 15.258 Å, c = 10.092 Å
Hg ×18 at 0.4885 0.5596 0.6717; neighbours 5 O at 2.06–2.69 Å
Hg ×18 at 0.6332 0.5830 0.0404; neighbours 7 O at 2.23–2.57 Å
Se ×18 at 0.5278 0.1855 0.6828; neighbours 3 O at 1.68–1.72 Å
O ×18 at 0.8178 0.2475 0.5945; neighbours 1 Se at 1.72 Å, 3 Hg at 2.26–2.61 Å
O ×18 at 0.6351 0.5408 0.7942; neighbours 1 Se at 1.69 Å, 3 Hg at 2.52–2.69 Å
O ×18 at 0.5659 0.1253 0.5782; neighbours 1 Se at 1.68 Å, 2 Hg at 2.48–2.64 Å
O ×18 at 0.3639 0.4222 0.7175; neighbours 4 Hg at 2.06–2.45 Å
O ×3 at 0.3333 0.6667 0.6667
Volume 678.3 Å³ per formula unit, formation energy -2559 kJ/mol